## Crystal structures (calculated, machine-learned potential, ±0.03 eV/atom)

### LiO8
Space group P1 (No. 1), 9 atoms in the conventional cell
Cell: a = 3.548 Å, b = 6.588 Å, c = 7.040 Å, α = 67.79 °, β = 85.15 °, γ = 83.69 °
Li ×1 at 0.7710 0.7722 0.9752; neighbours 4 O at 1.90 Å
O ×1 at 0.8327 0.3192 0.0048; neighbours 1 O at 1.20 Å
O ×1 at 0.7013 0.2151 0.9216; neighbours 1 O at 1.20 Å
O ×1 at 0.2841 0.7920 0.8735; neighbours 1 O at 1.36 Å, 2 Li at 1.90 Å
O ×1 at 0.2585 0.7488 0.0780; neighbours 1 O at 1.36 Å, 2 Li at 1.90 Å
O ×1 at 0.3271 0.2729 0.5363; neighbours 1 O at 1.21 Å
O ×1 at 0.7191 0.6691 0.5078; neighbours 1 O at 1.21 Å
O ×1 at 0.2035 0.2600 0.3872; neighbours 1 O at 1.21 Å
O ×1 at 0.8074 0.8555 0.4477; neighbours 1 O at 1.21 Å
Volume 151.3 Å³ per formula unit, formation energy -0.315 eV/atom

### Li2O
Space group P1 (No. 1), 102 atoms in the conventional cell
Cell: a = 9.482 Å, b = 9.798 Å, c = 10.081 Å, α = 81.66 °, β = 88.85 °, γ = 85.41 °
Li: neighbours 3 to 5 O at 1.76–2.48 Å
O: neighbours 6 to 8 Li at 1.76–2.48 Å
Volume 27.2 Å³ per formula unit, formation energy -1.923 eV/atom

### LiO3
Space group Imm2 (No. 44), 8 atoms in the conventional cell
Cell: a = 2.992 Å, b = 4.930 Å, c = 5.349 Å
Li ×2 at 0.5000 0.0000 0.0180; neighbours 6 O at 2.16–2.20 Å
O ×2 at 0.5000 0.0000 0.5149; neighbours 2 O at 1.34 Å
O ×4 at 0.0000 0.7242 0.8735; neighbours 1 O at 1.34 Å, 3 Li at 2.16–2.20 Å
Volume 39.5 Å³ per formula unit, formation energy -0.661 eV/atom

### LiO8
Space group C2/m (No. 12), 18 atoms in the conventional cell
Cell: a = 10.418 Å, b = 6.115 Å, c = 4.112 Å, β = 111.58 °
Li ×2 at 0.0000 0.5000 0.0000; neighbours 6 O at 1.99–2.32 Å
O ×8 at 0.9776 0.7166 0.6219; neighbours 1 O at 1.25 Å, 1 Li at 1.99 Å
O ×4 at 0.2362 0.5000 0.1208; neighbours 1 O at 1.21 Å, 1 Li at 2.32 Å
O ×4 at 0.2899 0.5000 0.9053; neighbours 1 O at 1.21 Å
Volume 121.8 Å³ per formula unit, formation energy -0.250 eV/atom